# Relaxed crystal structure (calculated, ±0.7 kcal/mol per atom)

### Li4ZnP2S8
Space group P1 (No. 1), 30 atoms in the conventional cell
Cell: a = 6.045 Å, b = 10.157 Å, c = 10.160 Å, α = 101.04 °, β = 93.82 °, γ = 102.29 °
Li ×1 at 0.3616 0.7522 0.1225; neighbours 4 S at 2.39–2.47 Å
Li ×1 at 0.4930 0.9170 0.8231; neighbours 4 S at 2.53–2.80 Å
Li ×1 at 0.1110 0.3200 0.0746; neighbours 4 S at 2.49–2.72 Å
Li ×1 at 0.9439 0.9159 0.0855; neighbours 4 S at 2.33–2.53 Å
Li ×1 at 0.7296 0.5137 0.2457; neighbours 4 S at 2.35–2.42 Å
Li ×1 at 0.6220 0.2642 0.8626; neighbours 4 S at 2.37–2.42 Å
Li ×1 at 0.1185 0.2673 0.3821; neighbours 4 S at 2.36–2.41 Å
Li ×1 at 0.8735 0.7671 0.6131; neighbours 4 S at 2.34–2.43 Å
Zn ×1 at 0.4879 0.0147 0.4826; neighbours 4 S at 2.33–2.38 Å
Zn ×1 at 0.2326 0.5119 0.7424; neighbours 4 S at 2.34 Å
P ×1 at 0.3146 0.6407 0.4391; neighbours 4 S at 1.99–2.09 Å
P ×1 at 0.5532 0.1427 0.1732; neighbours 4 S at 2.03–2.05 Å
P ×1 at 0.0353 0.1345 0.6770; neighbours 4 S at 2.01–2.08 Å
P ×1 at 0.7962 0.6308 0.9229; neighbours 4 S at 2.03–2.08 Å
S ×1 at 0.8494 0.9738 0.5315; neighbours 1 P at 2.05 Å, 1 Zn at 2.35 Å, 1 Li at 2.43 Å
S ×1 at 0.5907 0.4685 0.7897; neighbours 1 P at 2.03 Å, 1 Zn at 2.34 Å, 1 Li at 2.37 Å
S ×1 at 0.3543 0.9672 0.0531; neighbours 1 P at 2.04 Å, 3 Li at 2.43–2.53 Å
S ×1 at 0.0903 0.4771 0.3202; neighbours 1 P at 2.03 Å, 3 Li at 2.37–2.72 Å
S ×1 at 0.5187 0.3065 0.0900; neighbours 1 P at 2.05 Å, 3 Li at 2.42–2.49 Å
S ×1 at 0.2793 0.8047 0.3537; neighbours 1 P at 2.06 Å, 1 Zn at 2.33 Å, 1 Li at 2.42 Å
S ×1 at 0.0181 0.3065 0.6043; neighbours 1 P at 2.04 Å, 1 Zn at 2.34 Å, 1 Li at 2.36 Å
S ×1 at 0.8369 0.8061 0.8507; neighbours 1 P at 2.03 Å, 3 Li at 2.40–2.59 Å
S ×1 at 0.3585 0.0946 0.6933; neighbours 1 P at 2.08 Å, 1 Zn at 2.38 Å, 2 Li at 2.41–2.65 Å
S ×1 at 0.0987 0.5686 0.9526; neighbours 1 P at 2.08 Å, 1 Zn at 2.35 Å, 1 Li at 2.47 Å
S ×1 at 0.8851 0.1309 0.1838; neighbours 1 P at 2.03 Å, 3 Li at 2.33–2.59 Å
S ×1 at 0.6173 0.5933 0.4574; neighbours 1 P at 1.99 Å, 2 Li at 2.34 Å
S ×1 at 0.2240 0.6944 0.6334; neighbours 1 P at 2.09 Å, 1 Zn at 2.34 Å, 2 Li at 2.40–2.80 Å
S ×1 at 0.9230 0.1418 0.8600; neighbours 1 P at 2.01 Å, 2 Li at 2.41–2.57 Å
S ×1 at 0.7161 0.6850 0.1140; neighbours 1 P at 2.03 Å, 3 Li at 2.39–2.53 Å
S ×1 at 0.4667 0.1884 0.3657; neighbours 1 P at 2.05 Å, 1 Zn at 2.33 Å, 1 Li at 2.41 Å
Volume 297.2 Å³ per formula unit, formation energy -331 kcal/mol